Isostructural M4Ta2O9, M = Mg, Ca and Sr, P-3c1 (No. 165) (calculated, machine-learned potential, ±0.7 kcal/mol per atom)

| compound | a (Å) | c (Å) | formation energy from the elements (kcal/mol) |
| --- | --- | --- | --- |
| Mg4Ta2O9 | 5.140 | 13.986 | −1095 |
| Ca4Ta2O9 | 5.611 | 14.700 | −1163 |
| Sr4Ta2O9 | 5.879 | 15.106 | −1135 |


Isostructural Ba5Re3JO15, J = Cl, Br and I, P6_3cm (No. 185) (±3 kJ/mol per atom)

compound     a (Å)   c (Å)  volume per formula unit (Å³)  formation energy (kJ/mol)
Ba5Re3ClO15  10.859  7.744  395.4                         -5863
Ba5Re3BrO15  10.912  7.755  399.9                         -5817
Ba5Re3IO15   11.002  7.791  408.4                         -5746


Isostructural Z5Sn3, Z = Ca, Sr and Ba, I4/mcm (No. 140) (±0.05 eV per atom)

compound  a (Å)  c (Å)   energy of formation (eV per formula unit)
Ca5Sn3    8.089  15.362  -5.62
Sr5Sn3    8.531  16.186  -5.84
Ba5Sn3    8.963  16.871  -5.95


Isostructural Ba6Z2Ga4O15, Z = Sm, Gd, Ho, Er and Tm, P2/c (No. 13) (±0.03 eV/atom)

| compound | a (Å) | b (Å) | c (Å) | β (°) | volume per formula unit (Å³) | Z–O distance (Å) | formation energy from the elements (eV/atom) |
| --- | --- | --- | --- | --- | --- | --- | --- |
| Ba6Sm2Ga4O15 | 8.002 | 5.974 | 18.505 | 91.1 | 442.2 | 2.25 | -2.976 |
| Ba6Gd2Ga4O15 | 7.967 | 5.968 | 18.454 | 91.2 | 438.6 | 2.23 | -2.986 |
| Ba6Ho2Ga4O15 | 7.923 | 5.942 | 18.372 | 91.3 | 432.4 | 2.20 | -3.015 |
| Ba6Er2Ga4O15 | 7.908 | 5.936 | 18.358 | 91.3 | 430.8 | 2.19 | -3.022 |
| Ba6Tm2Ga4O15 | 7.897 | 5.927 | 18.333 | 91.4 | 428.9 | 2.18 | -3.024 |